# Relaxed crystal structure (calculated, machine-learned potential, ±3 kJ/mol per atom)

GdClO
Space group P4/nmm (No. 129), 6 atoms in the conventional cell
Cell: a = 3.917 Å, c = 6.639 Å
Gd ×2; neighbours 4 O at 2.27 Å, 6 Cl at 3.02–3.62 Å
Cl ×2; neighbours 6 Gd at 3.02–3.62 Å
O ×2; neighbours 4 Gd at 2.27 Å
Volume 50.9 Å³ per formula unit, formation energy -996 kJ/mol
Same arrangement of atoms: LaBrO, DyClO, ErClO, BaHI